Gd2M2O7 (Fd-3m), M = Ti, Zr and Hf (calculated, from a machine-learned potential, ±0.7 kcal/mol per atom)

| compound | a (Å) | volume per formula unit (Å³) | M–O distance (Å) | formation energy from the elements (kcal/mol) |
| --- | --- | --- | --- | --- |
| Gd2Ti2O7 | 10.132 | 130.0 | 1.96 | -917 |
| Gd2Zr2O7 | 10.521 | 145.6 | 2.08 | -969 |
| Gd2Hf2O7 | 10.502 | 144.8 | 2.07 | -984 |

---

A2Ir3Al9 (Cmcm), A = La, Pr, Gd and Tb (±0.05 eV/atom)

La2Ir3Al9: a 13.090 Å; b 7.661 Å; c 9.643 Å; volume per formula unit 241.8 Å³; A–Al distance 3.09 Å; formation energy from the elements -0.851 eV/atom. Pr2Ir3Al9: a 13.035 Å; b 7.621 Å; c 9.525 Å; volume per formula unit 236.6 Å³; A–Al distance 3.07 Å; formation energy from the elements -0.881 eV/atom. Gd2Ir3Al9: a 12.963 Å; b 7.569 Å; c 9.441 Å; volume per formula unit 231.6 Å³; A–Al distance 3.04 Å; formation energy from the elements -0.887 eV/atom. Tb2Ir3Al9: a 12.943 Å; b 7.554 Å; c 9.407 Å; volume per formula unit 229.9 Å³; A–Al distance 3.02 Å; formation energy from the elements -0.893 eV/atom.

---

L2Ni2Al (Immm), L = Pr, Gd, Yb and Lu (±1.2 kcal/mol per atom)

| compound | a (Å) | b (Å) | c (Å) | volume per formula unit (Å³) | energy of formation (kcal/mol) |
| --- | --- | --- | --- | --- | --- |
| Pr2Ni2Al | 4.239 | 5.456 | 8.648 | 100.0 | -53 |
| Gd2Ni2Al | 4.164 | 5.405 | 8.479 | 95.4 | -58 |
| Yb2Ni2Al | 4.072 | 5.352 | 8.450 | 92.1 | -43 |
| Lu2Ni2Al | 4.107 | 5.302 | 8.143 | 88.7 | -66 |